## Crystal structures (calculated, machine-learned potential, ±0.05 eV per atom)

Th3O2
Space group R-3c (No. 167), 30 atoms in the conventional cell
Cell: a = 6.357 Å, c = 17.485 Å
Th ×18 at 0.0000 0.3316 0.2500; neighbours 4 O at 2.54–2.60 Å
O ×12 at 0.3333 0.6667 0.3300; neighbours 6 Th at 2.54–2.60 Å
Volume 102.0 Å³ per formula unit, formation energy -11.05 eV per formula unit
Same arrangement of atoms: Yb3N2, Pa2S3, Mn2S3, Ti3O2

Sr3Ti2N4
Space group Pnna (No. 52), 36 atoms in the conventional cell
Cell: a = 6.030 Å, b = 10.296 Å, c = 9.716 Å
Sr ×8 at 0.6127 0.6578 0.9206; neighbours 6 N at 2.61–3.36 Å
Sr ×4 at 0.7500 0.0000 0.8975; neighbours 6 N at 2.73–2.98 Å
Ti ×4 at 0.7500 0.0000 0.2321; neighbours 4 N at 1.95 Å, 2 Ti at 2.68 Å
Ti ×4 at 0.6295 0.7500 0.2500; neighbours 4 N at 2.01–2.06 Å, 2 Ti at 2.68 Å
N ×8 at 0.8298 0.8485 0.1224; neighbours 2 Ti at 1.95–2.01 Å, 5 Sr at 2.63–3.36 Å
N ×8 at 0.5047 0.9189 0.3324; neighbours 2 Ti at 1.96–2.06 Å, 4 Sr at 2.61–2.84 Å
Volume 150.8 Å³ per formula unit, formation energy -9.80 eV per formula unit

CaSmEuSbO6
Space group F-43m (No. 216), 40 atoms in the conventional cell
Cell: a = 8.337 Å
Ca ×4 at 0.5000 0.5000 0.0000; neighbours 12 O at 2.95 Å
Sm ×4 at 0.7500 0.2500 0.2500; neighbours 6 O at 2.22 Å
Eu ×4 at 0.5000 0.5000 0.5000; neighbours 12 O at 2.95 Å
Sb ×4 at 0.7500 0.7500 0.2500; neighbours 6 O at 1.95 Å
O ×24 at 0.4842 0.2500 0.2500; neighbours 1 Sb at 1.95 Å, 1 Sm at 2.22 Å, 2 Eu at 2.95 Å, 2 Ca at 2.95 Å
Volume 144.8 Å³ per formula unit, formation energy -28.14 eV per formula unit
Same arrangement of atoms: SrEuVWO6, BaSrCeZrO6, SrCoEuDyO6, SrMnBiNbO6